Crystal structures of Rb3TmF6 (calculated, machine-learned potential, ±6 kJ/mol)

a) Fm-3m, 211.9 Å³ per formula unit, energy above the lowest 0.0 kJ/mol; a = 9.464 Å
   Rb (0.250, 0.750, 0.250): 12 F at 3.35 Å
   Rb (0.000, 0.000, 0.000): 6 F at 2.60 Å
   Tm (0.500, 0.000, 0.000): 6 F at 2.13 Å
   F (0.225, 0.000, 0.500): 1 Tm at 2.13 Å, 5 Rb at 2.60–3.35 Å

b) I4/mmm, 228.0 Å³ per formula unit, energy above the lowest 46.6 kJ/mol; a = 6.921 Å, c = 9.518 Å
   Rb (0.500, 0.000, 0.750): 8 F at 2.73–3.47 Å
   Rb (0.000, 0.000, 0.500): 2 F at 2.58 Å
   Tm (0.500, 0.500, 0.500): 6 F at 2.12–2.17 Å
   F (0.806, 0.500, 0.500): 1 Tm at 2.12 Å, 2 Rb at 2.73 Å
   F (0.500, 0.500, 0.728): 1 Tm at 2.17 Å, 5 Rb at 2.58–3.47 Å

Crystal structures of Rb3TmCl6 (±7 meV/atom)

A) C2/c, 307.4 Å³ per formula unit, relative energy 0 meV/atom; a = 25.392 Å, b = 7.811 Å, c = 12.570 Å, β = 99.5 °
   Rb: 8 to 10 Cl at 3.15–4.15 Å
   Tm: 6 Cl at 2.57–2.62 Å
   Cl: 1 Tm at 2.57–2.62 Å, 4 to 5 Rb at 3.15–4.15 Å

B) Fm-3m, 350.8 Å³ per formula unit, relative energy 86 meV/atom; a = 11.196 Å
   Rb: 6 to 12 Cl at 3.02–3.96 Å
   Tm: 6 Cl at 2.58 Å
   Cl: 1 Tm at 2.58 Å, 5 Rb at 3.02–3.96 Å

Relaxed crystal structure (±5 kJ/mol per atom)

Rb3Tm
Space group Pm-3m (No. 221), 4 atoms in the conventional cell
Cell: a = 6.616 Å
Rb ×3 at 0.0000 0.5000 0.5000; neighbours 8 Rb at 4.68 Å, 4 Tm at 4.68 Å
Tm ×1 at 0.0000 0.0000 0.0000; neighbours 12 Rb at 4.68 Å
Volume 289.6 Å³ per formula unit, formation energy 129 kJ/mol
Same arrangement of atoms: K3U, PmNd3, PmSm3, Al3As

Crystal structures of Rb3Tm (±3 kJ/mol)

a) I4/mmm, 291.7 Å³ per formula unit, relative energy 0.0 kJ/mol
   Rb: 8 Rb at 4.69 Å, 4 Tm at 4.69 Å
   Rb: 4 Tm at 4.69 Å, 8 Rb at 4.69 Å
   Tm: 12 Rb at 4.69 Å
b) Fm-3m, 287.7 Å³ per formula unit, relative energy 1.4 kJ/mol
   Rb: 4 Tm at 4.54 Å, 10 Rb at 4.54–5.24 Å
   Rb: 8 Rb at 4.54 Å
   Tm: 8 Rb at 4.54 Å
c) Pm-3m, 289.6 Å³ per formula unit, relative energy 0.4 kJ/mol
   Rb: 8 Rb at 4.68 Å, 4 Tm at 4.68 Å
   Tm: 12 Rb at 4.68 Å

Relaxed crystal structures (±0.07 eV per atom)

TmRh4Ge2
Space group Pnma (No. 62), 28 atoms in the conventional cell
Cell: a = 11.270 Å, b = 4.144 Å, c = 9.048 Å
Tm ×4 at 0.3259 0.2500 0.1463; neighbours 11 Rh at 2.74–3.18 Å, 7 Ge at 2.98–3.84 Å, 2 Tm at 4.14 Å
Ge ×4 at 0.1386 0.2500 0.4144; neighbours 7 Rh at 2.37–2.60 Å, 4 Tm at 2.98–3.57 Å
Ge ×4 at 0.5588 0.2500 0.6182; neighbours 8 Rh at 2.46–2.65 Å, 3 Tm at 3.24–3.84 Å
Rh ×4 at 0.9986 0.2500 0.6158; neighbours 4 Ge at 2.41–2.60 Å, 6 Rh at 2.69–3.50 Å, 3 Tm at 2.88–3.07 Å
Rh ×4 at 0.7684 0.2500 0.6935; neighbours 3 Ge at 2.46–2.52 Å, 7 Rh at 2.69–3.50 Å, 3 Tm at 2.74–3.14 Å
Rh ×4 at 0.0617 0.2500 0.1710; neighbours 4 Ge at 2.37–2.62 Å, 7 Rh at 2.81–3.08 Å, 2 Tm at 2.99–3.13 Å
Rh ×4 at 0.8447 0.2500 0.0036; neighbours 4 Ge at 2.44–2.65 Å, 6 Rh at 2.81–2.98 Å, 3 Tm at 3.13–3.18 Å
Volume 105.6 Å³ per formula unit, formation energy -5.70 eV per formula unit

---

U2FeSi3
Space group Pmm2 (No. 25), 6 atoms in the conventional cell
Cell: a = 3.729 Å, b = 4.079 Å, c = 6.912 Å
U ×1 at 0.0000 0.5000 0.0078; neighbours 2 Fe at 2.90 Å, 10 Si at 2.99–3.03 Å, 8 U at 3.73–4.09 Å
U ×1 at 0.0000 0.0000 0.4955; neighbours 8 Si at 2.91–2.99 Å, 4 Fe at 2.99 Å, 8 U at 3.73–4.09 Å
Fe ×1 at 0.5000 0.5000 0.3296; neighbours 3 Si at 2.30 Å, 6 U at 2.90–2.99 Å
Si ×1 at 0.5000 0.0000 0.8333; neighbours 3 Si at 2.34–2.36 Å, 6 U at 2.99–3.01 Å
Si ×1 at 0.5000 0.0000 0.1715; neighbours 2 Fe at 2.31 Å, 1 Si at 2.34 Å, 6 U at 2.91–2.99 Å
Si ×1 at 0.5000 0.5000 0.6622; neighbours 1 Fe at 2.30 Å, 2 Si at 2.36 Å, 6 U at 2.99–3.03 Å
Volume 105.1 Å³ per formula unit, formation energy -2.91 eV per formula unit

---

Ca6Mg2ZnH12P6O30
Space group P-1 (No. 2), 57 atoms in the conventional cell
Cell: a = 5.423 Å, b = 6.747 Å, c = 15.184 Å, α = 86.39 °, β = 86.58 °, γ = 82.77 °
Ca ×2 at 0.8849 0.0065 0.2326; neighbours 8 O at 2.36–2.66 Å
Ca ×2 at 0.2184 0.6738 0.5659; neighbours 8 O at 2.36–2.67 Å
Ca ×2 at 0.5514 0.3394 0.8989; neighbours 8 O at 2.36–2.62 Å
Mg ×2 at 0.3336 0.6668 0.3334; neighbours 6 O at 1.99–2.13 Å
Zn ×1 at 0.0000 0.0000 0.0000; neighbours 6 O at 1.99–2.16 Å
P ×2 at 0.8868 0.5336 0.2222; neighbours 4 O at 1.52–1.56 Å
P ×2 at 0.2196 0.2004 0.5555; neighbours 4 O at 1.52–1.56 Å
P ×2 at 0.5546 0.8670 0.8882; neighbours 4 O at 1.52–1.56 Å
H ×2 at 0.4383 0.3116 0.2922; neighbours 1 O at 0.99 Å
H ×2 at 0.7712 0.9778 0.6253; neighbours 1 O at 0.99 Å
H ×2 at 0.1033 0.6451 0.9581; neighbours 1 O at 0.99 Å
H ×2 at 0.9748 0.6297 0.0557; neighbours 1 O at 0.99 Å
H ×2 at 0.3100 0.2943 0.3893; neighbours 1 O at 0.99 Å
H ×2 at 0.6430 0.9603 0.7223; neighbours 1 O at 0.99 Å
O ×2 at 0.8469 0.4888 0.1260; neighbours 1 P at 1.54 Å, 1 Ca at 2.36 Å
O ×2 at 0.1794 0.1543 0.4596; neighbours 1 P at 1.54 Å, 1 Ca at 2.36 Å
O ×2 at 0.5115 0.8192 0.7928; neighbours 1 P at 1.54 Å, 1 Ca at 2.36 Å
O ×2 at 0.9164 0.3430 0.2810; neighbours 1 P at 1.52 Å, 2 Ca at 2.40–2.46 Å
O ×2 at 0.2492 0.0101 0.6146; neighbours 1 P at 1.52 Å, 2 Ca at 2.39–2.46 Å
O ×2 at 0.5828 0.6780 0.9481; neighbours 1 P at 1.52 Å, 2 Ca at 2.39–2.48 Å
O ×2 at 0.0881 0.7046 0.0163; neighbours 2 H at 0.99 Å, 1 Zn at 1.99 Å, 1 Ca at 2.38 Å
O ×2 at 0.4194 0.3725 0.3500; neighbours 2 H at 0.99 Å, 1 Mg at 1.99 Å, 1 Ca at 2.38 Å
O ×2 at 0.7522 0.0387 0.6831; neighbours 2 H at 0.99 Å, 1 Mg at 1.99 Å, 1 Ca at 2.39 Å
O ×2 at 0.6529 0.6797 0.2489; neighbours 1 P at 1.56 Å, 1 Mg at 2.10 Å, 2 Ca at 2.58–2.66 Å
O ×2 at 0.9859 0.3469 0.5821; neighbours 1 P at 1.56 Å, 1 Mg at 2.10 Å, 2 Ca at 2.58–2.67 Å
O ×2 at 0.3245 0.0179 0.9144; neighbours 1 P at 1.56 Å, 1 Zn at 2.14 Å, 2 Ca at 2.59–2.62 Å
O ×2 at 0.1161 0.6500 0.2223; neighbours 1 P at 1.55 Å, 1 Mg at 2.13 Å, 2 Ca at 2.50–2.58 Å
O ×2 at 0.4490 0.3168 0.5555; neighbours 1 P at 1.55 Å, 1 Mg at 2.13 Å, 2 Ca at 2.50–2.58 Å
O ×2 at 0.7855 0.9824 0.8863; neighbours 1 P at 1.55 Å, 1 Zn at 2.16 Å, 2 Ca at 2.47–2.59 Å
Volume 549.3 Å³ per formula unit, formation energy -142.43 eV per formula unit

---

Na2CrTiP3O12
Space group C2 (No. 5), 76 atoms in the conventional cell
Cell: a = 14.827 Å, b = 8.592 Å, c = 8.718 Å, β = 124.88 °
Na ×4 at 0.7370 0.7553 0.2505; neighbours 6 O at 2.32–2.54 Å
Na ×4 at 0.8184 0.9312 0.0082; neighbours 8 O at 2.31–2.84 Å
Ti ×4 at 0.8908 0.7483 0.6769; neighbours 6 O at 1.92–1.95 Å
Cr ×4 at 0.8958 0.2514 0.1888; neighbours 6 O at 1.90–2.03 Å
P ×4 at 0.8541 0.3969 0.4916; neighbours 4 O at 1.50–1.54 Å
P ×2 at 0.5000 0.4614 0.5000; neighbours 4 O at 1.52–1.54 Å
P ×2 at 0.5000 0.5397 0.0000; neighbours 4 O at 1.52 Å
P ×4 at 0.8558 0.6010 0.9970; neighbours 4 O at 1.52–1.54 Å
O ×4 at 0.1521 0.6410 0.1809; neighbours 1 P at 1.53 Å, 1 Ti at 1.92 Å
O ×4 at 0.5709 0.4348 0.1712; neighbours 1 P at 1.53 Å, 1 Ti at 1.95 Å, 1 Na at 2.84 Å
O ×4 at 0.3481 0.0745 0.5100; neighbours 1 P at 1.54 Å, 1 Ti at 1.92 Å, 1 Na at 2.45 Å
O ×4 at 0.9610 0.6719 0.1649; neighbours 1 P at 1.53 Å, 1 Ti at 1.92 Å, 1 Na at 2.83 Å
O ×4 at 0.4579 0.8289 0.6580; neighbours 1 P at 1.50 Å, 1 Cr at 1.90 Å
O ×4 at 0.7574 0.3247 0.4873; neighbours 1 P at 1.54 Å, 1 Ti at 1.93 Å, 1 Na at 2.32 Å
O ×4 at 0.0768 0.8556 0.4808; neighbours 1 P at 1.54 Å, 1 Ti at 1.93 Å, 1 Na at 2.54 Å
O ×4 at 0.5800 0.6377 0.9849; neighbours 1 P at 1.52 Å, 1 Cr at 2.00 Å, 2 Na at 2.31–2.37 Å
O ×4 at 0.6611 0.8702 0.6946; neighbours 1 P at 1.52 Å, 1 Cr at 1.94 Å, 1 Na at 2.43 Å
O ×4 at 0.5743 0.5562 0.6770; neighbours 1 P at 1.52 Å, 1 Cr at 1.95 Å, 1 Na at 2.49 Å
O ×4 at 0.8477 0.4253 0.0064; neighbours 1 P at 1.52 Å, 1 Cr at 1.99 Å, 2 Na at 2.35–2.39 Å
O ×4 at 0.7612 0.6769 0.9961; neighbours 1 P at 1.54 Å, 1 Cr at 2.03 Å, 3 Na at 2.32–2.53 Å
Volume 227.8 Å³ per formula unit, formation energy -50.76 eV per formula unit

---

Rh2ZnAl
Space group Fm-3m (No. 225), 16 atoms in the conventional cell
Cell: a = 5.945 Å
Al ×4 at 0.0000 0.0000 0.0000; neighbours 8 Rh at 2.57 Å, 6 Zn at 2.97 Å
Zn ×4 at 0.0000 0.0000 0.5000; neighbours 8 Rh at 2.57 Å, 6 Al at 2.97 Å
Rh ×8 at 0.7500 0.7500 0.7500; neighbours 4 Zn at 2.57 Å, 4 Al at 2.57 Å, 6 Rh at 2.97 Å
Volume 52.5 Å³ per formula unit, formation energy -3.33 eV per formula unit

---

Na2HfH6O6
Space group R-3 (No. 148), 45 atoms in the conventional cell
Cell: a = 5.952 Å, c = 14.146 Å
Na ×6 at 0.6667 0.3333 0.1658; neighbours 6 O at 2.40 Å
Hf ×3 at 0.6667 0.3333 0.8333; neighbours 6 O at 2.09 Å
H ×18 at 0.9393 0.3100 0.9814; neighbours 1 O at 0.96 Å
O ×18 at 0.9587 0.3309 0.9140; neighbours 1 H at 0.96 Å, 1 Hf at 2.09 Å, 2 Na at 2.40 Å
Volume 144.7 Å³ per formula unit, formation energy -27.59 eV per formula unit

---

Fe6O5F7
Space group P1 (No. 1), 18 atoms in the conventional cell
Cell: a = 5.550 Å, b = 5.556 Å, c = 7.147 Å, α = 72.94 °, β = 73.14 °, γ = 73.67 °
Fe ×1 at 0.2994 0.3255 0.1579; neighbours 2 O at 1.83–1.89 Å, 4 F at 2.01–2.09 Å
Fe ×1 at 0.6841 0.6407 0.3290; neighbours 3 O at 1.90–1.99 Å, 3 F at 2.02–2.15 Å
Fe ×1 at 0.3744 0.3309 0.6873; neighbours 3 O at 1.87–1.91 Å, 3 F at 2.10–2.15 Å
Fe ×1 at 0.6659 0.6908 0.8292; neighbours 3 O at 1.91–1.97 Å, 3 F at 2.04–2.10 Å
Fe ×1 at 0.9794 0.0249 0.5031; neighbours 2 O at 1.86 Å, 4 F at 1.93–2.10 Å
Fe ×1 at 0.9837 0.0024 0.9943; neighbours 2 O at 1.98–2.01 Å, 4 F at 2.07–2.10 Å
O ×1 at 0.7572 0.7610 0.0431; neighbours 3 Fe at 1.91–1.98 Å
O ×1 at 0.2247 0.2294 0.9612; neighbours 3 Fe at 1.83–2.01 Å
O ×1 at 0.5771 0.5742 0.6272; neighbours 3 Fe at 1.87–1.99 Å
O ×1 at 0.6505 0.0350 0.6686; neighbours 3 Fe at 1.86–1.91 Å
O ×1 at 0.9687 0.3541 0.3322; neighbours 3 Fe at 1.87–1.90 Å
F ×1 at 0.3617 0.9628 0.3346; neighbours 3 Fe at 2.04–2.15 Å
F ×1 at 0.0447 0.6425 0.6632; neighbours 3 Fe at 2.08–2.15 Å
F ×1 at 0.1262 0.1090 0.6841; neighbours 3 Fe at 1.93–2.10 Å
F ×1 at 0.4258 0.4268 0.3675; neighbours 3 Fe at 2.02–2.14 Å
F ×1 at 0.9025 0.8861 0.3100; neighbours 3 Fe at 1.96–2.10 Å
F ×1 at 0.3012 0.6899 0.0017; neighbours 3 Fe at 2.01–2.10 Å
F ×1 at 0.6730 0.3142 0.0058; neighbours 3 Fe at 2.04–2.10 Å
Volume 197.0 Å³ per formula unit, formation energy -38.21 eV per formula unit

---

Ag4Be3P3BrO12
Space group P-43n (No. 218), 46 atoms in the conventional cell
Cell: a = 8.513 Å
Be ×6 at 0.7500 0.5000 0.0000; neighbours 4 O at 1.63 Å
Ag ×8 at 0.6743 0.6743 0.6743; neighbours 3 O at 2.39 Å, 1 Br at 2.57 Å
P ×6 at 0.7500 0.0000 0.5000; neighbours 4 O at 1.53 Å
Br ×2 at 0.5000 0.5000 0.5000; neighbours 4 Ag at 2.57 Å
O ×24 at 0.6413 0.6495 0.9515; neighbours 1 P at 1.53 Å, 1 Be at 1.63 Å, 1 Ag at 2.39 Å
Volume 308.4 Å³ per formula unit, formation energy -49.35 eV per formula unit

Relaxed crystal structures (±0.05 eV per atom)

TmRh2Ge2
Space group I4/mmm (No. 139), 10 atoms in the conventional cell
Cell: a = 4.078 Å, c = 10.145 Å
Tm ×2 at 0.5000 0.5000 0.5000; neighbours 10 Ge at 3.13–3.84 Å, 8 Rh at 3.25 Å, 4 Tm at 4.08 Å
Ge ×4 at 0.5000 0.5000 0.8790; neighbours 4 Rh at 2.42 Å, 1 Ge at 2.46 Å, 5 Tm at 3.13–3.84 Å
Rh ×4 at 0.5000 0.0000 0.7500; neighbours 4 Ge at 2.42 Å, 4 Rh at 2.88 Å, 4 Tm at 3.25 Å
Volume 84.3 Å³ per formula unit, formation energy −4.65 eV per formula unit

---

Na5MgHf3SiP5O24
Space group P1 (No. 1), 117 atoms in the conventional cell
Cell: a = 8.881 Å, b = 8.905 Å, c = 22.196 Å, α = 89.69 °, β = 89.91 °, γ = 60.10 °
Na: neighbours 5 to 8 O at 2.27–3.05 Å
Hf: neighbours 6 O at 1.95–2.18 Å
Mg: neighbours 6 O at 1.97–2.24 Å
Si: neighbours 4 O at 1.60–1.64 Å
P: neighbours 4 O at 1.49–1.58 Å
O: neighbours 0 to 1 P at 1.49–1.58 Å, 0 to 1 Mg at 1.97–2.24 Å, 0 to 3 Na at 2.27–3.05 Å, 0 to 1 Hf at 1.95–2.18 Å, 0 to 1 Si at 1.60–1.64 Å
Volume 507.2 Å³ per formula unit, formation energy −116.13 eV per formula unit